## Relaxed crystal structure (calculated, from a machine-learned potential, ±0.03 eV per atom)

CaCu2O4
Space group Pmn2_1 (No. 31), 14 atoms in the conventional cell
Cell: a = 5.402 Å, b = 3.324 Å, c = 10.228 Å
Ca ×2 at 0.5000 0.4954 0.1470; neighbours 8 O at 2.43–2.48 Å
Cu ×2 at 0.0000 0.9960 0.1020; neighbours 4 O at 1.81–1.84 Å
Cu ×2 at 0.5000 0.9995 0.8710; neighbours 4 O at 1.81–1.83 Å
O ×4 at 0.7840 0.0044 0.5086; neighbours 2 Cu at 1.81–1.83 Å, 2 Ca at 2.47 Å
O ×4 at 0.7782 0.9959 0.2386; neighbours 2 Cu at 1.81–1.84 Å, 2 Ca at 2.43 Å
Volume 91.8 Å³ per formula unit, formation energy -8.85 eV per formula unit

## Relaxed crystal structures (±0.07 eV/atom)

### UCoSi
Space group P6_3/mmc (No. 194), 6 atoms in the conventional cell
Cell: a = 4.065 Å, c = 7.060 Å
U ×2 at 0.0000 0.0000 0.0000; neighbours 6 Co at 2.94 Å, 6 Si at 2.94 Å, 8 U at 3.53–4.06 Å
Co ×2 at 0.3333 0.6667 0.7500; neighbours 3 Si at 2.35 Å, 6 U at 2.94 Å
Si ×2 at 0.3333 0.6667 0.2500; neighbours 3 Co at 2.35 Å, 6 U at 2.94 Å
Volume 50.5 Å³ per formula unit, formation energy −0.524 eV/atom
Same arrangement of atoms: YbCuSi, NdCuSn, BaAgBi, PrCuSn

---

### Y2HgTl
Space group P4/mmm (No. 123), 4 atoms in the conventional cell
Cell: a = 5.232 Å, c = 3.710 Å
Y ×2 at 0.5000 0.0000 0.5000; neighbours 4 Hg at 3.21 Å, 4 Tl at 3.21 Å, 6 Y at 3.70 Å
Tl ×1 at 0.0000 0.0000 0.0000; neighbours 8 Y at 3.21 Å
Hg ×1 at 0.5000 0.5000 0.0000; neighbours 8 Y at 3.21 Å
Volume 101.6 Å³ per formula unit, formation energy −0.616 eV/atom
Same arrangement of atoms: Sc2ZnHg, Sr2AgSn, Y2PdCd, Ca2MgCd

---

### Cu2Mo3Se4
Space group P-1 (No. 2), 18 atoms in the conventional cell
Cell: a = 6.770 Å, b = 6.812 Å, c = 7.876 Å, α = 71.01 °, β = 72.86 °, γ = 84.62 °
Cu ×2 at 0.2138 0.0292 0.0697; neighbours 4 Se at 2.43–3.11 Å
Cu ×2 at 0.5289 0.2934 0.9153; neighbours 3 Se at 2.39–2.63 Å
Mo ×2 at 0.5780 0.7183 0.5469; neighbours 5 Se at 2.55–2.64 Å, 4 Mo at 2.63–2.69 Å
Mo ×2 at 0.5073 0.0113 0.2573; neighbours 4 Se at 2.59–2.63 Å, 4 Mo at 2.63–2.69 Å
Mo ×2 at 0.7822 0.0783 0.4119; neighbours 5 Se at 2.52–2.64 Å, 4 Mo at 2.65–2.68 Å
Se ×2 at 0.8348 0.7798 0.7058; neighbours 1 Cu at 2.45 Å, 4 Mo at 2.55–2.64 Å
Se ×2 at 0.6976 0.3676 0.1305; neighbours 2 Cu at 2.50–2.63 Å, 3 Mo at 2.59–2.61 Å
Se ×2 at 0.2912 0.6676 0.4048; neighbours 2 Cu at 2.39–3.11 Å, 4 Mo at 2.52–2.64 Å
Se ×2 at 0.8624 0.8151 0.2289; neighbours 2 Cu at 2.43–2.66 Å, 3 Mo at 2.57–2.63 Å
Volume 164.1 Å³ per formula unit, formation energy −0.470 eV/atom